## Relaxed crystal structures (calculated, machine-learned potential, ±5 kJ/mol per atom)

Fe2P5O15
Space group Pc (No. 7), 44 atoms in the conventional cell
Cell: a = 5.232 Å, b = 7.974 Å, c = 13.329 Å, β = 106.84 °
Fe ×2 at 0.0703 0.7864 0.9702
Fe ×2 at 0.9306 0.7922 0.5302
P ×2 at 0.9996 0.4318 0.2536
P ×2 at 0.4920 0.9895 0.6389
P ×2 at 0.5088 0.0238 0.3563
P ×2 at 0.3582 0.3216 0.8914
P ×2 at 0.6481 0.6742 0.1094
O ×2 at 0.1523 0.7086 0.4450
O ×2 at 0.6523 0.8422 0.1759
O ×2 at 0.8462 0.3078 0.5500
O ×2 at 0.7436 0.4537 0.7022
O ×2 at 0.2396 0.4398 0.7926
O ×2 at 0.8003 0.9857 0.9172
O ×2 at 0.0622 0.3271 0.1730
O ×2 at 0.6337 0.8843 0.5825
O ×2 at 0.3363 0.1266 0.4020
O ×2 at 0.3643 0.3613 0.5513
O ×2 at 0.9369 0.3528 0.3456
O ×2 at 0.2034 0.0274 0.5830
O ×2 at 0.5001 0.9028 0.7456
O ×2 at 0.6301 0.6236 0.4490
O ×2 at 0.3845 0.8457 0.3263
Volume 266.1 Å³ per formula unit, formation energy -4870 kJ/mol

Li4Co3Cr3O12
Space group P-1 (No. 2), 22 atoms in the conventional cell
Cell: a = 5.535 Å, b = 5.760 Å, c = 6.495 Å, α = 75.67 °, β = 77.41 °, γ = 89.27 °
Li ×2 at 0.8282 0.8417 0.6552
Li ×1 at 0.5000 0.5000 0.0000
Li ×1 at 0.0000 0.5000 0.0000
Cr ×1 at 0.0000 0.0000 0.0000
Cr ×2 at 0.3469 0.3253 0.6661
Co ×1 at 0.5000 0.0000 0.0000
Co ×2 at 0.8266 0.3346 0.6617
O ×2 at 0.5774 0.0912 0.6908
O ×2 at 0.0791 0.1083 0.6768
O ×2 at 0.7493 0.2404 0.9698
O ×2 at 0.2564 0.2387 0.9862
O ×2 at 0.4202 0.4295 0.3478
O ×2 at 0.9171 0.4452 0.3487
Volume 195.6 Å³ per formula unit, formation energy -4074 kJ/mol

Zr2CoNi
Space group Amm2 (No. 38), 8 atoms in the conventional cell
Cell: a = 4.097 Å, b = 3.237 Å, c = 9.860 Å
Zr ×2 at 0.0000 0.5000 0.3587
Zr ×2 at 0.5000 0.0000 0.1394
Co ×2 at 0.0000 0.5000 0.0854
Ni ×2 at 0.5000 0.0000 0.4164
Volume 65.4 Å³ per formula unit, formation energy -158 kJ/mol

Cs3GaI6
Space group Fm-3m (No. 225), 40 atoms in the conventional cell
Cell: a = 12.463 Å
Cs ×8 at 0.7500 0.7500 0.7500
Cs ×4 at 0.5000 0.0000 0.0000
Ga ×4 at 0.5000 0.5000 0.0000
I ×24 at 0.7207 0.0000 0.5000
Volume 484.0 Å³ per formula unit, formation energy -1158 kJ/mol

Cs2PdBr6
Space group Fm-3m (No. 225), 36 atoms in the conventional cell
Cell: a = 10.498 Å
Cs ×8 at 0.2500 0.2500 0.2500
Pd ×4 at 0.5000 0.0000 0.5000
Br ×24 at 0.2351 0.0000 0.0000
Volume 289.2 Å³ per formula unit, formation energy -1012 kJ/mol

Dy3SOF5
Space group Pm (No. 6), 20 atoms in the conventional cell
Cell: a = 9.307 Å, b = 3.651 Å, c = 9.359 Å, β = 119.52 °
Dy ×1 at 0.5828 0.0000 0.8660
Dy ×1 at 0.1328 0.0000 0.7295
Dy ×1 at 0.2991 0.0000 0.4157
Dy ×1 at 0.4044 0.5000 0.1045
Dy ×1 at 0.8770 0.5000 0.2849
Dy ×1 at 0.7046 0.5000 0.5966
S ×1 at 0.6703 0.0000 0.3324
S ×1 at 0.3270 0.5000 0.6621
O ×1 at 0.5644 0.0000 0.6127
O ×1 at 0.3839 0.0000 0.9489
F ×1 at 0.8422 0.0000 0.1193
F ×1 at 0.8869 0.0000 0.7249
F ×1 at 0.2745 0.0000 0.1620
F ×1 at 0.1441 0.5000 0.8831
F ×1 at 0.1209 0.5000 0.2837
F ×1 at 0.7299 0.5000 0.8510
F ×1 at 0.0464 0.0000 0.4332
F ×1 at 0.4297 0.5000 0.3743
F ×1 at 0.6224 0.5000 0.0463
F ×1 at 0.9566 0.5000 0.5688
Volume 138.4 Å³ per formula unit, formation energy -3861 kJ/mol

Sc5Zr5Ga6
Space group Amm2 (No. 38), 32 atoms in the conventional cell
Cell: a = 5.822 Å, b = 13.855 Å, c = 8.048 Å
Zr ×4 at 0.5000 0.3812 0.3820
Zr ×2 at 0.0000 0.0000 0.7618
Zr ×4 at 0.0000 0.6178 0.6159
Sc ×8 at 0.2500 0.8329 0.5001
Sc ×2 at 0.5000 0.0000 0.2393
Ga ×2 at 0.5000 0.0000 0.6048
Ga ×4 at 0.5000 0.6999 0.6986
Ga ×2 at 0.0000 0.0000 0.4002
Ga ×4 at 0.0000 0.3000 0.3001
Volume 324.6 Å³ per formula unit, formation energy -877 kJ/mol

Cu3Pb2N2Se2O14
Space group Cmc2_1 (No. 36), 92 atoms in the conventional cell
Cell: a = 5.655 Å, b = 12.352 Å, c = 19.208 Å
Cu ×4 at 0.0000 0.3833 0.6474
Cu ×8 at 0.7502 0.1336 0.6468
Pb ×4 at 0.5000 0.0325 0.4972
Pb ×4 at 0.0000 0.2324 0.7985
Se ×4 at 0.0000 0.2337 0.5099
Se ×4 at 0.5000 0.0340 0.7841
N ×4 at 0.5000 0.3550 0.8510
N ×4 at 0.5000 0.4053 0.4487
O ×4 at 0.0000 0.2309 0.6741
O ×4 at 0.5000 0.0357 0.6190
O ×4 at 0.0000 0.3560 0.5500
O ×8 at 0.2340 0.1733 0.5491
O ×4 at 0.0000 0.4112 0.7448
O ×8 at 0.7343 0.0934 0.7444
O ×4 at 0.5000 0.2862 0.8026
O ×8 at 0.6919 0.3881 0.8751
O ×4 at 0.5000 0.4675 0.5001
O ×8 at 0.6920 0.3744 0.4228
Volume 335.4 Å³ per formula unit, formation energy -1766 kJ/mol